## Relaxed crystal structure (computed, ±0.05 eV per atom)

SmReB4
Space group Pbam (No. 55), 24 atoms in the conventional cell
Cell: a = 6.006 Å, b = 11.617 Å, c = 3.618 Å
Sm ×4; neighbours 14 B at 2.68–2.81 Å, 4 Re at 3.06–3.13 Å, 5 Sm at 3.62–3.81 Å
Re ×4; neighbours 10 B at 2.33–2.38 Å, 3 Re at 2.55–3.62 Å, 4 Sm at 3.06–3.13 Å
B ×4; neighbours 3 B at 1.74–1.76 Å, 4 Re at 2.37 Å, 2 Sm at 2.68 Å
B ×4; neighbours 3 B at 1.75–1.84 Å, 2 Re at 2.37 Å, 4 Sm at 2.77 Å
B ×4; neighbours 3 B at 1.76–1.85 Å, 2 Re at 2.37 Å, 4 Sm at 2.73–2.81 Å
B ×4; neighbours 3 B at 1.84–1.85 Å, 2 Re at 2.33 Å, 4 Sm at 2.76–2.80 Å
Volume 63.1 Å³ per formula unit, formation energy -3.54 eV per formula unit

---

## Relaxed crystal structure (±0.05 eV/atom)

### H7NO6
Space group P2_1 (No. 4), 56 atoms in the conventional cell
Cell: a = 3.353 Å, b = 14.840 Å, c = 9.728 Å, β = 90.30 °
H ×2 at 0.7225 0.3302 0.4937; neighbours 1 O at 1.00 Å
H ×2 at 0.9954 0.4190 0.5375; neighbours 1 O at 1.02 Å
H ×2 at 0.9761 0.6793 0.0637; neighbours 1 O at 1.05 Å
H ×2 at 0.3360 0.7014 0.9081; neighbours 1 O at 0.97 Å
H ×2 at 0.9745 0.0538 0.4459; neighbours 1 O at 0.97 Å
H ×2 at 0.8146 0.0239 0.5877; neighbours 1 O at 0.97 Å
H ×2 at 0.9217 0.0034 0.9994; neighbours 1 O at 0.96 Å
H ×2 at 0.2140 0.9493 0.9098; neighbours 1 O at 0.97 Å
H ×2 at 0.4459 0.0743 0.2975; neighbours 1 O at 0.96 Å
H ×2 at 0.9975 0.1355 0.1365; neighbours 1 O at 0.98 Å
H ×2 at 0.3126 0.1711 0.3310; neighbours 1 O at 0.98 Å
H ×2 at 0.2807 0.8685 0.3435; neighbours 1 O at 1.02 Å
H ×2 at 0.6379 0.8347 0.1808; neighbours 1 O at 0.97 Å
H ×2 at 0.3620 0.9146 0.1356; neighbours 1 O at 0.99 Å
N ×2 at 0.0995 0.1545 0.7419; neighbours 3 O at 1.21–1.34 Å
N ×2 at 0.4649 0.8310 0.7421; neighbours 3 O at 1.24–1.27 Å
O ×2 at 0.2446 0.1789 0.6349; neighbours 1 N at 1.21 Å
O ×2 at 0.5906 0.8023 0.8544; neighbours 1 N at 1.24 Å
O ×2 at 0.1657 0.2083 0.8507; neighbours 1 H at 1.05 Å, 1 N at 1.34 Å
O ×2 at 0.4857 0.7804 0.6366; neighbours 1 N at 1.27 Å
O ×2 at 0.9017 0.0867 0.7609; neighbours 1 N at 1.22 Å
O ×2 at 0.3208 0.9074 0.7301; neighbours 1 N at 1.24 Å
O ×2 at 0.8804 0.3587 0.5694; neighbours 3 H at 1.00–1.02 Å
O ×2 at 0.1767 0.6509 0.9406; neighbours 2 H at 0.97 Å
O ×2 at 0.8101 0.0085 0.4910; neighbours 2 H at 0.97 Å
O ×2 at 0.1761 0.9731 0.0017; neighbours 2 H at 0.96 Å
O ×2 at 0.2122 0.1120 0.3025; neighbours 2 H at 0.96 Å
O ×2 at 0.5032 0.8877 0.2147; neighbours 2 H at 0.97–0.99 Å
Volume 121.0 Å³ per formula unit, formation energy -0.874 eV/atom